Relaxed crystal structures (computed, ±0.05 eV/atom)

HoNi4P2
Space group P4_2/mnm (No. 136), 14 atoms in the conventional cell
Cell: a = 7.058 Å, c = 3.579 Å
Ho ×2 at 0.5000 0.5000 0.0000; neighbours 6 P at 2.79–2.83 Å, 12 Ni at 3.03–3.15 Å, 2 Ho at 3.58 Å
Ni ×8 at 0.5844 0.1636 0.5000; neighbours 3 P at 2.29 Å, 6 Ni at 2.52–2.60 Å, 3 Ho at 3.03–3.15 Å
P ×4 at 0.7201 0.7201 0.5000; neighbours 6 Ni at 2.29 Å, 3 Ho at 2.79–2.83 Å
Volume 89.1 Å³ per formula unit, formation energy -0.888 eV/atom
Same arrangement of atoms: ErNi4As2, ScNi4As2, TmNi4P2, TmNi4As2

---

Na10Al4Ta4Si9S3O48
Space group P1 (No. 1), 234 atoms in the conventional cell
Cell: a = 8.687 Å, b = 15.071 Å, c = 21.904 Å, α = 90.68 °, β = 90.04 °, γ = 90.03 °
Na: neighbours 5 to 8 O at 2.20–3.05 Å
Ta: neighbours 6 O at 1.85–2.21 Å
Al: neighbours 5 to 6 O at 1.77–2.27 Å
Si: neighbours 4 O at 1.57–1.68 Å
S: neighbours 4 O at 1.43–1.50 Å
O: neighbours 0 to 1 S at 1.43–1.50 Å, 0 to 1 Al at 1.77–2.27 Å, 0 to 1 Si at 1.57–1.68 Å, 0 to 3 Na at 2.20–3.05 Å, 0 to 1 Ta at 1.85–2.21 Å
Volume 955.9 Å³ per formula unit, formation energy -2.749 eV/atom